## Crystal structure (computed, ±3 kJ/mol per atom)

Li8Co5Fe3O16
Space group P2/m (No. 10), 32 atoms in the conventional cell
Cell: a = 5.000 Å, b = 2.849 Å, c = 18.656 Å, β = 94.81 °
Li ×2 at 0.1260 0.5000 0.8719; neighbours 6 O at 2.07–2.14 Å
Li ×1 at 0.0000 0.0000 0.0000; neighbours 6 O at 2.09 Å
Li ×2 at 0.7523 0.0000 0.2541; neighbours 6 O at 2.02–2.14 Å
Li ×2 at 0.6256 0.5000 0.3777; neighbours 6 O at 2.10–2.11 Å
Li ×1 at 0.5000 0.0000 0.5000; neighbours 6 O at 2.10–2.11 Å
Fe ×2 at 0.6284 0.0000 0.8695; neighbours 6 O at 1.99–2.03 Å
Fe ×1 at 0.5000 0.5000 0.0000; neighbours 6 O at 2.00–2.02 Å
Co ×2 at 0.2482 0.5000 0.2556; neighbours 6 O at 1.91–1.95 Å
Co ×2 at 0.1255 0.0000 0.3780; neighbours 6 O at 1.91 Å
Co ×1 at 0.0000 0.5000 0.5000; neighbours 6 O at 1.92 Å
O ×2 at 0.2001 0.5000 0.0664; neighbours 3 Fe at 2.01–2.02 Å, 3 Li at 2.07 Å
O ×2 at 0.0811 0.0000 0.1978; neighbours 2 Co at 1.93 Å, 1 Fe at 2.00 Å, 3 Li at 2.02–2.14 Å
O ×2 at 0.1566 0.0000 0.5587; neighbours 3 Co at 1.91 Å, 3 Li at 2.10 Å
O ×2 at 0.9702 0.5000 0.3195; neighbours 3 Co at 1.91 Å, 3 Li at 2.11 Å
O ×2 at 0.6728 0.0000 0.0636; neighbours 3 Fe at 2.00–2.03 Å, 3 Li at 2.07–2.10 Å
O ×2 at 0.7176 0.5000 0.5633; neighbours 3 Co at 1.92 Å, 3 Li at 2.10–2.11 Å
O ×2 at 0.4578 0.5000 0.8064; neighbours 1 Co at 1.95 Å, 2 Fe at 1.99 Å, 3 Li at 2.05–2.14 Å
O ×2 at 0.5949 0.0000 0.6860; neighbours 3 Co at 1.91 Å, 3 Li at 2.11–2.14 Å
Volume 264.8 Å³ per formula unit, formation energy -5650 kJ/mol